# Crystal structure (computed, machine-learned potential, ±0.05 eV per atom)

CoNiAl2
Space group P4/mmm (No. 123), 4 atoms in the conventional cell
Cell: a = 2.860 Å, c = 5.731 Å
Al ×2 at 0.0000 0.0000 0.7528
Co ×1 at 0.5000 0.5000 0.0000
Ni ×1 at 0.5000 0.5000 0.5000
Volume 46.9 Å³ per formula unit, formation energy -2.46 eV per formula unit

---

# Crystal structures (±0.03 eV/atom)

Co2AlO4
Space group Imma (No. 74), 28 atoms in the conventional cell
Cell: a = 5.678 Å, b = 5.724 Å, c = 8.057 Å
Al ×4; neighbours 6 O at 1.90 Å
Co ×4; neighbours 6 O at 1.92 Å
Co ×4; neighbours 4 O at 1.94 Å
O ×8; neighbours 2 Al at 1.90 Å, 2 Co at 1.92 Å
O ×8; neighbours 1 Al at 1.90 Å, 3 Co at 1.92–1.95 Å
Volume 65.5 Å³ per formula unit, formation energy -2.127 eV/atom

CoAlO3
Space group Cmcm (No. 63), 60 atoms in the conventional cell
Cell: a = 8.984 Å, b = 5.203 Å, c = 11.393 Å
Al ×8; neighbours 6 O at 1.93–2.02 Å
Al ×4; neighbours 6 O at 1.92–2.05 Å
Co ×8; neighbours 5 O at 1.76–1.96 Å, 2 Co at 2.54 Å
Co ×4; neighbours 5 O at 1.76–1.91 Å, 2 Co at 2.55 Å
O ×8; neighbours 3 Co at 1.76 Å
O ×4; neighbours 3 Co at 1.76–1.78 Å
O ×8; neighbours 1 Co at 1.91 Å, 3 Al at 1.93–2.05 Å
O ×16; neighbours 3 Al at 1.92–2.02 Å, 1 Co at 1.96 Å
Volume 44.4 Å³ per formula unit, formation energy -2.140 eV/atom

CoAl2O4
Space group P3m1 (No. 156), 42 atoms in the conventional cell
Cell: a = 5.706 Å, c = 14.010 Å
Al ×1; neighbours 4 O at 1.80 Å
Al ×3; neighbours 6 O at 1.89–1.95 Å
Al ×3; neighbours 6 O at 1.90 Å
Al ×1; neighbours 6 O at 1.90 Å
Al ×3; neighbours 6 O at 1.86–2.03 Å
Al ×1; neighbours 6 O at 1.89–1.91 Å
Co ×1; neighbours 4 O at 1.92–1.99 Å
Co ×1; neighbours 4 O at 1.94 Å
Co ×1; neighbours 6 O at 2.02–2.11 Å
Co ×1; neighbours 4 O at 1.95–1.99 Å
Co ×1; neighbours 4 O at 1.93–1.95 Å
Co ×1; neighbours 4 O at 1.96–1.98 Å
O ×3; neighbours 3 Al at 1.80–1.95 Å, 1 Co at 2.11 Å
O ×1; neighbours 3 Al at 1.89 Å, 1 Co at 1.99 Å
O ×3; neighbours 3 Al at 1.90 Å, 1 Co at 1.95 Å
O ×3; neighbours 3 Al at 1.90 Å, 1 Co at 1.95 Å
O ×1; neighbours 3 Al at 1.91 Å, 1 Co at 1.98 Å
O ×1; neighbours 3 Al at 1.90 Å, 1 Co at 1.99 Å
O ×3; neighbours 3 Al at 1.89 Å, 1 Co at 1.96 Å
O ×3; neighbours 3 Al at 1.90 Å, 1 Co at 1.95 Å
O ×1; neighbours 4 Al at 1.82–2.03 Å
O ×1; neighbours 3 Al at 1.91 Å, 1 Co at 1.94 Å
O ×3; neighbours 2 Al at 1.86 Å, 2 Co at 1.92–2.02 Å
O ×1; neighbours 3 Al at 1.91 Å, 1 Co at 1.93 Å
Volume 65.8 Å³ per formula unit, formation energy -2.881 eV/atom

CoAlO3
Space group P6_3cm (No. 185), 30 atoms in the conventional cell
Cell: a = 5.337 Å, c = 11.100 Å
Al ×4; neighbours 6 O at 1.95–2.01 Å
Al ×2; neighbours 7 O at 1.93–2.20 Å
Co ×6; neighbours 5 O at 1.80–1.92 Å
O ×4; neighbours 3 Co at 1.80 Å
O ×2; neighbours 3 Co at 1.82 Å, 1 Al at 2.20 Å
O ×6; neighbours 1 Co at 1.89 Å, 3 Al at 1.95–2.08 Å
O ×6; neighbours 1 Co at 1.92 Å, 3 Al at 1.93–2.01 Å
Volume 45.6 Å³ per formula unit, formation energy -2.101 eV/atom

CoAlO3
Space group I4mm (No. 107), 10 atoms in the conventional cell
Cell: a = 3.571 Å, c = 9.829 Å
Al ×2; neighbours 5 O at 1.73–1.88 Å
Co ×2; neighbours 5 O at 1.71–1.99 Å
O ×2; neighbours 1 Co at 1.71 Å, 1 Al at 1.73 Å
O ×4; neighbours 2 Al at 1.88 Å, 2 Co at 1.99 Å
Volume 62.7 Å³ per formula unit, formation energy -2.182 eV/atom
Same arrangement of atoms: MgTiO3

Co3Al4O12
Space group C2/m (No. 12), 76 atoms in the conventional cell
Cell: a = 9.780 Å, b = 5.647 Å, c = 13.765 Å, β = 90.28 °
Al ×2; neighbours 6 O at 1.89 Å
Al ×4; neighbours 6 O at 1.90 Å
Al ×8; neighbours 6 O at 1.83–1.95 Å
Al ×2; neighbours 6 O at 1.90 Å
Co ×4; neighbours 4 O at 1.70–1.95 Å
Co ×4; neighbours 4 O at 1.81–1.83 Å
Co ×4; neighbours 4 O at 1.80–1.94 Å
O ×4; neighbours 3 Al at 1.90 Å, 1 Co at 1.95 Å
O ×4; neighbours 1 Co at 1.80 Å, 2 Al at 1.94 Å
O ×4; neighbours 1 Co at 1.83 Å, 2 Al at 1.86 Å
O ×8; neighbours 1 Co at 1.81 Å, 2 Al at 1.90 Å
O ×8; neighbours 1 Co at 1.80 Å, 2 Al at 1.89–1.95 Å
O ×8; neighbours 1 Co at 1.70 Å, 1 Al at 1.90 Å
O ×4; neighbours 1 Co at 1.81 Å, 2 Al at 1.90 Å
O ×4; neighbours 2 Al at 1.83 Å, 1 Co at 1.83 Å
O ×4; neighbours 3 Al at 1.89–1.95 Å, 1 Co at 1.94 Å
Volume 190.1 Å³ per formula unit, formation energy -2.038 eV/atom